# Crystal structure (calculated, ±0.7 kcal/mol per atom)

### La2Hf2O7
Space group Fd-3m (No. 227), 88 atoms in the conventional cell, origin choice 2
Cell: a = 10.742 Å
La ×16 at 0.7500 0.5000 0.2500
Hf ×16 at 0.7500 0.0000 0.2500
O ×8 at 0.8750 0.3750 0.3750
O ×48 at 0.8750 0.8750 0.1693
Volume 154.9 Å³ per formula unit, formation energy -991 kcal/mol
Same arrangement of atoms: Bi2Os2O7, Dy2Ru2O7, Hg2Sb2O7, Hg2Nb2O7